Relaxed crystal structures (calculated, machine-learned potential, ±0.7 kcal/mol per atom)

CaEuFe4O12
Space group P4/mmm (No. 123), 18 atoms in the conventional cell
Cell: a = 5.229 Å, c = 7.400 Å
Ca ×1 at 0.0000 0.0000 0.0000
Eu ×1 at 0.5000 0.5000 0.5000
Fe ×4 at 0.5000 0.0000 0.7524
O ×8 at 0.7459 0.7459 0.2569
O ×2 at 0.5000 0.0000 0.5000
O ×2 at 0.5000 0.0000 0.0000
Volume 202.3 Å³ per formula unit, formation energy -629 kcal/mol

SrCaEuFeO6
Space group F-43m (No. 216), 40 atoms in the conventional cell
Cell: a = 7.911 Å
Sr ×4 at 0.7500 0.7500 0.7500
Ca ×4 at 0.0000 0.0000 0.0000
Eu ×4 at 0.2500 0.2500 0.2500
Fe ×4 at 0.5000 0.0000 0.0000
O ×24 at 0.5000 0.2297 0.0000
Volume 123.8 Å³ per formula unit, formation energy -561 kcal/mol